Lowest-energy products of mixtures of solids, 0 K (calculated)

MoSe2 + Sc2Se3: no products of lower energy found

CaF2 + ErF3: no products of lower energy found

WF6 + 2 Ga -> W + 2 GaF3
Formation energies (kcal/mol): WF6 -428.9; Ga 0.0; W 0.0; GaF3 -271.3.
ΔE = 1×(0.0) + 2×(-271.3) − 1×(-428.9) − 2×(0.0) ≈ -114 ± 4 kcal/mol

PbCl2 + AuCl3: no products of lower energy found

BiF3 + CeF3: no products of lower energy found

SrCl2 + AsCl3: no products of lower energy found

GdCl3 + ReCl4: no products of lower energy found

10 As2S3 + 5 Cs2S -> 4 As + 3 Cs2S3 + 2 Cs2As8S13
Formation energies (kcal/mol): As2S3 -21.1; Cs2S -86.3; As 0.0; Cs2S3 -118.3; Cs2As8S13 -222.7.
ΔE = 4×(0.0) + 3×(-118.3) + 2×(-222.7) − 10×(-21.1) − 5×(-86.3) ≈ -158 ± 30 kcal/mol

---

MoSe2 + 4 Na ⟶ Mo + 2 Na2Se   -513 ± 30 kJ/mol
P3N5 + PrN: no products of lower energy found
ThCl4 + Ir: no products of lower energy found
NaI + Sc: no products of lower energy found
BiBr3 + PBr5: no products of lower energy found
Bi2Te3 + IrTe2: no products of lower energy found
SnI4 + 4 Rb ⟶ Sn + 4 RbI   -1129 ± 17 kJ/mol
BaBr2 + AlBr3: no products of lower energy found

---

Average voltages against Mg, lowest structures at 0 K (±0.14 V)

| composition without Mg | step | Mg per unit of it | voltage against Mg metal (V) |
| --- | --- | --- | --- |
| Mo3Se4 | Mg3Mo12Se16 to MgMo3Se4 | 0.75 to 1 | 1.06 |
| MnTe2 | MnTe2 to MgMnTe2 | 0 to 1 | 0.98 |

---

Lowest-energy products of mixtures of solids, 0 K

MoSe2 + CaSe: no products of lower energy found
PbBr2 + NdBr3: no products of lower energy found
2 PdSe2 + 3 Ho2Se3 → Ho6Se11 + 2 PdSe   -9 ± 15 kcal/mol

---

MoSe2 + HgSe: no products of lower energy found
2 PrN + U → Pr + PrUN2   -17 ± 40 kJ/mol
CoBr2 + NdBr3: no products of lower energy found
2 Li3N + Si3N4 → 3 Li2SiN2   -394 ± 50 kJ/mol
EuCl2 + Dy: no products of lower energy found
15 Cr2Te3 + Sb2Te3 → 2 Sb + 6 Cr5Te8   -22 ± 150 kJ/mol
Mn3N2 + 2 Ac → 3 Mn + 2 AcN   -280 ± 60 kJ/mol
AgI + LiI: no products of lower energy found
Nd2O3 + Tc: no products of lower energy found
CrI3 + PrI3: no products of lower energy found

---

Mo3Se4 polymorphs (±7 meV/atom)

1) P-1, 129.0 Å³ per formula unit, relative energy 331 meV/atom; a = 4.653 Å, b = 6.329 Å, c = 9.408 Å, α = 79.3 °, β = 78.5 °, γ = 73.6 °
   Mo (0.633, 0.145, 0.907): 5 Se at 2.52–2.60 Å, 4 Mo at 2.68–2.87 Å
   Mo (0.260, 0.694, 0.566): 6 Se at 2.49–2.80 Å
   Mo (0.255, 0.948, 0.799): 6 Se at 2.54–2.76 Å, 3 Mo at 2.84–2.87 Å
   Se (0.545, 0.548, 0.776): 3 Mo at 2.49–2.57 Å
   Se (0.788, 0.695, 0.421): 4 Mo at 2.51–2.80 Å
   Se (0.932, 0.754, 0.013): 5 Mo at 2.52–2.67 Å
   Se (0.211, 0.009, 0.337): 5 Mo at 2.55–2.66 Å

2) R-3, 145.5 Å³ per formula unit, relative energy 0 meV/atom; a = 9.505 Å, c = 11.155 Å
   Mo (0.496, 0.181, 0.727): 5 Se at 2.53–2.59 Å, 4 Mo at 2.68–2.83 Å
   Se (0.667, 0.333, 0.546): 3 Mo at 2.54 Å
   Se (0.629, 0.005, 0.752): 4 Mo at 2.53–2.59 Å

---

FeMo6Se8 polymorphs

a) P-1, 302.9 Å³ per formula unit, relative energy 0 meV/atom
   Fe: 5 Se at 2.40–3.27 Å, 1 Mo at 2.69 Å
   Mo: 5 Se at 2.51–2.71 Å, 4 Mo at 2.65–2.76 Å, 0 to 1 Fe at 2.69 Å
   Se: 3 to 4 Mo at 2.51–2.71 Å, 0 to 1 Fe at 2.40–3.27 Å
b) R-3, 291.9 Å³ per formula unit, relative energy 42 meV/atom
   Fe: 8 Se at 2.44–3.10 Å
   Mo: 5 Se at 2.53–2.65 Å, 4 Mo at 2.69–2.74 Å
   Se: 3 to 4 Mo at 2.53–2.65 Å, 1 Fe at 2.44–3.10 Å
c) P1, 304.0 Å³ per formula unit, relative energy 1 meV/atom
   Fe: 4 Se at 2.40–2.51 Å, 1 Mo at 2.63 Å
   Mo: 5 Se at 2.52–2.71 Å, 0 to 1 Fe at 2.63 Å, 4 Mo at 2.65–2.76 Å
   Se: 3 to 4 Mo at 2.52–2.71 Å, 0 to 1 Fe at 2.40–2.51 Å

---

MgMo3Se4S2 polymorphs

1) P1, 296.1 Å³ per formula unit, energy above the lowest 19 meV/atom
   Mg: 1 S at 2.66 Å, 1 Se at 2.83 Å
   Mo: 0 to 6 Se at 2.51 Å, 0 to 6 S at 2.42 Å
   Se: 3 Mo at 2.51 Å, 0 to 1 Mg at 2.83 Å
   S: 3 Mo at 2.42 Å, 0 to 1 Mg at 2.66 Å
2) Cm, 295.7 Å³ per formula unit, energy above the lowest 19 meV/atom
   Mg: 1 S at 2.67 Å, 1 Se at 2.84 Å
   Mo: 0 to 6 Se at 2.51 Å, 0 to 6 S at 2.42 Å
   Se: 3 Mo at 2.51 Å, 0 to 1 Mg at 2.84 Å
   S: 3 Mo at 2.42 Å, 0 to 1 Mg at 2.67 Å
3) Amm2, 195.4 Å³ per formula unit, energy above the lowest 0 meV/atom
   Mg: 2 Se at 2.83 Å
   Mo: 0 to 6 Se at 2.51 Å, 0 to 6 S at 2.42 Å
   Se: 3 Mo at 2.51 Å, 0 to 1 Mg at 2.83 Å
   S: 3 Mo at 2.42 Å

---

Lowest-energy products of mixtures of solids, 0 K

MoSe2 + HgSe: no products of lower energy found

HfCl4 + Ni: no products of lower energy found

2 B2O3 + EuO = EuB4O7
Formation energies (kJ/mol): B2O3 -1294.8; EuO -596.2; EuB4O7 -3422.4.
ΔE = 1×(-3422.4) − 2×(-1294.8) − 1×(-596.2) ≈ -237 ± 19 kJ/mol

CdI2 + NdI3: no products of lower energy found

---

Mo2SeS3 polymorphs (±4 kJ/mol)

a) P3m1, 108.6 Å³ per formula unit, energy above the lowest 0.0 kJ/mol
   Mo: 3 to 6 S at 2.40 Å, 0 to 3 Se at 2.51 Å
   Se: 3 Mo at 2.51 Å
   S: 3 Mo at 2.40 Å

b) P3m1, 145.5 Å³ per formula unit, energy above the lowest 13.0 kJ/mol
   Mo: 0 to 6 S at 2.40 Å, 0 to 6 Se at 2.50 Å
   Se: 3 Mo at 2.50 Å
   S: 3 Mo at 2.40 Å

c) P3m1, 147.1 Å³ per formula unit, energy above the lowest 12.6 kJ/mol
   Mo: 0 to 6 S at 2.40 Å, 0 to 6 Se at 2.50 Å
   Se: 3 Mo at 2.50 Å
   S: 3 Mo at 2.40 Å